Polymorphs of BaCaGdSbO6 (calculated, ±7 meV/atom)

A) P4_2, 142.0 Å³ per formula unit, energy above the lowest 0 meV/atom; a = 8.281 Å, c = 8.285 Å
   Ba: 12 O at 2.62–3.59 Å
   Ca: 8 O at 2.39–3.00 Å
   Gd: 6 O at 2.23–2.32 Å
   Sb: 6 O at 1.97–2.02 Å
   O: 1 Sb at 1.97–2.02 Å, 1 Gd at 2.23–2.32 Å, 2 Ba at 2.62–3.59 Å, 1 to 2 Ca at 2.39–3.00 Å
B) F-43m, 146.1 Å³ per formula unit, energy above the lowest 81 meV/atom; a = 8.361 Å
   Ba: 12 O at 2.96 Å
   Ca: 12 O at 2.96 Å
   Gd: 6 O at 2.22 Å
   Sb: 6 O at 1.96 Å
   O: 1 Sb at 1.96 Å, 1 Gd at 2.22 Å, 2 Ca at 2.96 Å, 2 Ba at 2.96 Å
C) C2/c, 142.5 Å³ per formula unit, energy above the lowest 13 meV/atom; a = 8.274 Å, b = 8.266 Å, c = 8.333 Å, β = 90.1 °
   Ba: 12 O at 2.71–3.60 Å
   Ca: 6 O at 2.41–2.97 Å
   Gd: 6 O at 2.22–2.30 Å
   Sb: 6 O at 1.97–2.00 Å
   O: 1 Sb at 1.97–2.00 Å, 1 Gd at 2.22–2.30 Å, 0 to 2 Ca at 2.41–2.97 Å, 2 Ba at 2.71–3.60 Å

---

Polymorphs of BaCaMg6 (±1.2 kcal/mol)

a) Pm, 240.4 Å³ per formula unit, relative energy 0.0 kcal/mol; a = 6.761 Å, b = 5.166 Å, c = 7.637 Å, β = 115.7 °
   Ba: 12 Mg at 3.56–4.03 Å, 4 Ca at 4.42–4.49 Å, 2 Ba at 5.17 Å
   Ca: 11 Mg at 3.55–3.95 Å, 4 Ba at 4.42–4.49 Å
   Mg: 6 to 7 Mg at 3.06–3.52 Å, 1 to 2 Ca at 3.55–3.95 Å, 2 Ba at 3.56–4.03 Å
b) Pm, 243.4 Å³ per formula unit, relative energy 13.2 kcal/mol; a = 8.036 Å, b = 5.354 Å, c = 11.313 Å, β = 90.3 °
   Ba: 12 Mg at 3.41–3.78 Å, 3 Ca at 4.09–4.79 Å, 2 Ba at 5.35 Å
   Ca: 10 Mg at 3.38–3.57 Å, 3 Ba at 4.09–4.79 Å
   Mg: 2 to 6 Mg at 3.04–3.31 Å, 2 Ba at 3.41–3.78 Å, 0 to 2 Ca at 3.38–3.57 Å

---

Polymorphs of BaCaMg6O8 (±2 kcal/mol)

a) P4mm, 199.1 Å³ per formula unit, relative energy 0.0 kcal/mol; a = 4.275 Å, c = 10.894 Å
   Ba: 5 O at 2.48–2.97 Å
   Ca: 5 O at 2.15–2.21 Å
   Mg: 5 to 6 O at 1.97–2.27 Å
   O: 1 to 6 Mg at 1.97–2.27 Å, 0 to 2 Ca at 2.15–2.21 Å, 0 to 2 Ba at 2.48–2.97 Å

b) P1, 201.3 Å³ per formula unit, relative energy 8.8 kcal/mol; a = 4.255 Å, b = 4.255 Å, c = 11.116 Å, α = 90.4 °, β = 90.7 °, γ = 90.0 °
   Ba: 6 O at 2.48–3.49 Å
   Ca: 6 O at 2.14–2.57 Å
   Mg: 5 to 6 O at 2.02–2.55 Å
   O: 3 to 6 Mg at 2.02–2.55 Å, 0 to 2 Ca at 2.14–2.57 Å, 0 to 2 Ba at 2.48–3.49 Å

---

Polymorphs of BaCaNdMnO6 (±1.5 kcal/mol)

A) P1, 131.2 Å³ per formula unit, energy above the lowest 0.0 kcal/mol; a = 5.596 Å, b = 5.669 Å, c = 5.676 Å, α = 91.5 °, β = 118.7 °, γ = 118.4 °
   Ba: 12 O at 2.60–3.21 Å
   Ca: 6 O at 2.22–2.29 Å
   Nd: 10 O at 2.36–3.32 Å
   Mn: 6 O at 1.80–1.96 Å
   O: 1 Mn at 1.80–1.96 Å, 1 Ca at 2.22–2.29 Å, 1 to 2 Nd at 2.36–3.32 Å, 2 Ba at 2.60–3.21 Å
B) F-43m, 134.2 Å³ per formula unit, energy above the lowest 7.7 kcal/mol; a = 8.127 Å
   Ba: 12 O at 2.88 Å
   Ca: 12 O at 2.88 Å
   Nd: 6 O at 2.17 Å
   Mn: 6 O at 1.89 Å
   O: 1 Mn at 1.89 Å, 1 Nd at 2.17 Å, 2 Ca at 2.88 Å, 2 Ba at 2.88 Å